# Isostructural AZnN, A = K, Rb and Cs, Pnma (No. 62) (calculated, from a machine-learned potential, ±5 kJ/mol per atom)

compound,a (Å),b (Å),c (Å),volume per formula unit (Å³),formation energy (kJ/mol)
KZnN,10.413,3.565,6.316,58.6,16
RbZnN,11.102,3.580,6.400,63.6,23
CsZnN,11.761,3.616,6.504,69.2,19

* * *

# Isostructural R2ZnN2, R = Ca, Sr and Ba, I4/mmm (No. 139) (±0.05 eV per atom)

{"compound": "Ca2ZnN2", "a (Å)": "3.564", "c (Å)": "12.625", "R–N distance (Å)": "2.41", "formation energy (eV per formula unit)": "−3.82"}
{"compound": "Sr2ZnN2", "a (Å)": "3.830", "c (Å)": "12.875", "R–N distance (Å)": "2.55", "formation energy (eV per formula unit)": "−3.23"}
{"compound": "Ba2ZnN2", "a (Å)": "4.134", "c (Å)": "13.017", "R–N distance (Å)": "2.64", "formation energy (eV per formula unit)": "−2.71"}

* * *

# Isostructural ZnXN2, X = Ti, V, Cr and Co, Pna2_1 (No. 33) (±1.2 kcal/mol per atom)

compound,a (Å),b (Å),c (Å),energy of formation (kcal/mol)
ZnTiN2,5.676,6.556,5.169,-84
ZnVN2,5.574,6.411,5.184,-43
ZnCrN2,5.523,6.379,5.158,-18
ZnCoN2,5.419,6.288,5.095,32

* * *

# Mixtures of solids and their lowest-energy products at 0 K

Zn3N2 + EuN: no products of lower energy found

3 SnF4 + 4 Ho ⟶ 3 Sn + 4 HoF3
Formation energies (kcal/mol): SnF4 -297.7; Ho 0.0; Sn 0.0; HoF3 -407.1.
ΔE = 3×(0.0) + 4×(-407.1) − 3×(-297.7) − 4×(0.0) ≈ -735 ± 9 kcal/mol

* * *

# Relaxed crystal structures (±0.03 eV per atom)

Na7Zn4P3S3O24
Space group P1 (No. 1), 123 atoms in the conventional cell
Cell: a = 8.867 Å, b = 8.872 Å, c = 21.220 Å, α = 90.24 °, β = 90.05 °, γ = 119.94 °
Na: neighbours 6 to 8 O at 2.30–3.05 Å
Zn: neighbours 5 to 6 O at 1.92–2.33 Å
P: neighbours 4 O at 1.52–1.56 Å
S: neighbours 4 O at 1.45–1.49 Å
O: neighbours 0 to 1 P at 1.52–1.56 Å, 0 to 1 Zn at 1.92–2.33 Å, 0 to 3 Na at 2.30–3.05 Å, 0 to 1 S at 1.45–1.49 Å
Volume 482.2 Å³ per formula unit, formation energy -88.75 eV per formula unit

Na3Zn2PS2O12
Space group Cc (No. 9), 240 atoms in the conventional cell
Cell: a = 15.260 Å, b = 8.824 Å, c = 21.321 Å, β = 90.60 °
Na ×4 at 0.4983 0.1455 0.2526
Na ×4 at 0.6795 0.7029 0.2341
Na ×4 at 0.8306 0.1509 0.5855
Na ×4 at 0.5207 0.1845 0.5860
Na ×4 at 0.1604 0.1317 0.9256
Na ×4 at 0.4833 0.1624 0.9080
Na ×4 at 0.5008 0.5042 0.5012
Na ×4 at 0.3317 0.9826 0.8320
Na ×4 at 0.6733 0.0416 0.1679
Zn ×4 at 0.4960 0.5135 0.3512
Zn ×4 at 0.5055 0.4890 0.6518
Zn ×4 at 0.3321 0.0218 0.6816
Zn ×4 at 0.3303 0.9886 0.9825
Zn ×4 at 0.6665 0.9801 0.0151
Zn ×4 at 0.6598 0.0026 0.3193
P ×4 at 0.4993 0.8117 0.2498
P ×4 at 0.1857 0.8591 0.5828
P ×4 at 0.5108 0.8372 0.9181
S ×4 at 0.1491 0.8600 0.2598
S ×4 at 0.8510 0.8661 0.2443
S ×4 at 0.3309 0.3062 0.5860
S ×4 at 0.4855 0.8501 0.5799
S ×4 at 0.6710 0.2861 0.9123
S ×4 at 0.8165 0.8514 0.9182
O ×4 at 0.4977 0.7176 0.3097
O ×4 at 0.1117 0.9086 0.3198
O ×4 at 0.9061 0.9175 0.2960
O ×4 at 0.5096 0.2874 0.6914
O ×4 at 0.8910 0.0931 0.6839
O ×4 at 0.5841 0.6170 0.7091
O ×4 at 0.3245 0.2329 0.6474
O ×4 at 0.4414 0.9173 0.6345
O ×4 at 0.2431 0.8980 0.6399
O ×4 at 0.3330 0.8046 0.0358
O ×4 at 0.2293 0.0928 0.0219
O ×4 at 0.4373 0.1125 0.0216
O ×4 at 0.6795 0.1706 0.9605
O ×4 at 0.7809 0.8878 0.9801
O ×4 at 0.5666 0.8694 0.9773
O ×4 at 0.6730 0.7824 0.3494
O ×4 at 0.5561 0.0954 0.3601
O ×4 at 0.7668 0.0736 0.3688
O ×4 at 0.5867 0.6325 0.4215
O ×4 at 0.5037 0.3357 0.4143
O ×4 at 0.4093 0.6023 0.4187
O ×4 at 0.4135 0.3949 0.5820
O ×4 at 0.4875 0.6843 0.5846
O ×4 at 0.0936 0.9282 0.5857
O ×4 at 0.4179 0.0851 0.7478
O ×4 at 0.3446 0.8010 0.7489
O ×4 at 0.2288 0.0498 0.7505
O ×4 at 0.2416 0.8993 0.9151
O ×4 at 0.3137 0.1848 0.9084
O ×4 at 0.4217 0.9179 0.9207
O ×4 at 0.7570 0.0882 0.0801
O ×4 at 0.6759 0.8162 0.0853
O ×4 at 0.5746 0.0866 0.0791
O ×4 at 0.5810 0.9179 0.2489
O ×4 at 0.6691 0.1977 0.2600
O ×4 at 0.7621 0.9297 0.2458
Volume 239.2 Å³ per formula unit, formation energy -41.23 eV per formula unit

Na5Zn4PS5O24
Space group P1 (No. 1), 117 atoms in the conventional cell
Cell: a = 8.732 Å, b = 8.740 Å, c = 21.481 Å, α = 89.70 °, β = 89.94 °, γ = 60.12 °
Na: neighbours 6 to 8 O at 2.28–3.05 Å
Zn: neighbours 5 to 6 O at 1.94–2.32 Å
P: neighbours 4 O at 1.52–1.56 Å
S: neighbours 4 O at 1.45–1.49 Å
O: neighbours 0 to 1 P at 1.52–1.56 Å, 0 to 1 Zn at 1.94–2.32 Å, 0 to 3 Na at 2.28–3.05 Å, 0 to 1 S at 1.45–1.49 Å
Volume 473.8 Å³ per formula unit, formation energy -76.27 eV per formula unit

Na4Zn2P2SO12
Space group Cc (No. 9), 84 atoms in the conventional cell
Cell: a = 14.966 Å, b = 8.996 Å, c = 8.723 Å, β = 124.13 °
Na ×4 at 0.9798 0.3879 0.2634
Na ×4 at 0.3276 0.4274 0.8896
Na ×4 at 0.1857 0.9415 0.6156
Na ×4 at 0.2464 0.2459 0.4938
Zn ×4 at 0.3987 0.2513 0.3472
Zn ×4 at 0.1005 0.2349 0.6556
P ×4 at 0.9992 0.0555 0.2486
P ×4 at 0.3506 0.0996 0.9593
S ×4 at 0.1523 0.5961 0.5395
O ×4 at 0.4327 0.4543 0.2895
O ×4 at 0.5412 0.1326 0.4740
O ×4 at 0.3334 0.1378 0.1118
O ×4 at 0.0720 0.0362 0.7131
O ×4 at 0.9610 0.3450 0.5115
O ×4 at 0.1735 0.3618 0.9000
O ×4 at 0.4181 0.3481 0.5803
O ×4 at 0.3413 0.0706 0.4373
O ×4 at 0.2256 0.3252 0.2162
O ×4 at 0.0754 0.1596 0.4107
O ×4 at 0.1698 0.4349 0.5699
O ×4 at 0.2653 0.1741 0.7730
Volume 243.0 Å³ per formula unit, formation energy -47.50 eV per formula unit

NaZnZrPS2O12
Space group Cc (No. 9), 216 atoms in the conventional cell
Cell: a = 15.099 Å, b = 8.709 Å, c = 22.196 Å, β = 90.18 °
Na ×4 at 0.4959 0.5082 0.5062
Na ×4 at 0.1540 0.5046 0.8394
Na ×4 at 0.3331 0.0155 0.1731
Zr ×4 at 0.4999 0.4980 0.3547
Zr ×4 at 0.1655 0.4980 0.6881
Zr ×4 at 0.3365 0.0129 0.0216
Zn ×4 at 0.4923 0.5141 0.6474
Zn ×4 at 0.1683 0.5020 0.9813
Zn ×4 at 0.3480 0.9982 0.3156
P ×4 at 0.4961 0.2039 0.2468
P ×4 at 0.3130 0.6370 0.5799
P ×4 at 0.4877 0.1474 0.9161
S ×4 at 0.3519 0.6517 0.2497
S ×4 at 0.1456 0.1424 0.2480
S ×4 at 0.1666 0.2001 0.5828
S ×4 at 0.0198 0.6530 0.5825
S ×4 at 0.3320 0.7088 0.9155
S ×4 at 0.1907 0.1490 0.9128
O ×4 at 0.0037 0.8137 0.3023
O ×4 at 0.3974 0.5965 0.3052
O ×4 at 0.0948 0.1113 0.3043
O ×4 at 0.4945 0.7065 0.6894
O ×4 at 0.0959 0.9042 0.6956
O ×4 at 0.4006 0.3888 0.6964
O ×4 at 0.1712 0.2960 0.6385
O ×4 at 0.0626 0.5878 0.6375
O ×4 at 0.2563 0.5974 0.6363
O ×4 at 0.1640 0.7049 0.0298
O ×4 at 0.2660 0.4077 0.0231
O ×4 at 0.0665 0.3921 0.0289
O ×4 at 0.3366 0.8060 0.9703
O ×4 at 0.2314 0.0917 0.9698
O ×4 at 0.4275 0.1068 0.9713
O ×4 at 0.3309 0.2001 0.3613
O ×4 at 0.4453 0.9051 0.3587
O ×4 at 0.2388 0.9057 0.3612
O ×4 at 0.4148 0.3867 0.4171
O ×4 at 0.4936 0.6743 0.4168
O ×4 at 0.0997 0.9191 0.4133
O ×4 at 0.0906 0.0989 0.5850
O ×4 at 0.0126 0.8177 0.5871
O ×4 at 0.4035 0.5654 0.5840
O ×4 at 0.0816 0.3965 0.7490
O ×4 at 0.1559 0.6862 0.7479
O ×4 at 0.2643 0.4283 0.7504
O ×4 at 0.2559 0.6081 0.9171
O ×4 at 0.1834 0.3143 0.9136
O ×4 at 0.0781 0.5777 0.9239
O ×4 at 0.2492 0.8933 0.0837
O ×4 at 0.3225 0.1836 0.0818
O ×4 at 0.4292 0.9165 0.0825
O ×4 at 0.4154 0.1031 0.2519
O ×4 at 0.3370 0.8155 0.2525
O ×4 at 0.2317 0.0715 0.2510
Volume 243.2 Å³ per formula unit, formation energy -40.84 eV per formula unit

Na7Zn3ZrP5SO24
Space group P1 (No. 1), 123 atoms in the conventional cell
Cell: a = 8.916 Å, b = 8.929 Å, c = 21.547 Å, α = 88.36 °, β = 89.85 °, γ = 60.41 °
Na: neighbours 5 to 8 O at 2.27–3.05 Å
Zr: neighbours 6 O at 1.99–2.14 Å
Zn: neighbours 4 to 6 O at 1.94–2.30 Å
P: neighbours 4 O at 1.50–1.58 Å
S: neighbours 4 O at 1.45–1.50 Å
O: neighbours 0 to 1 P at 1.50–1.58 Å, 0 to 1 Zn at 1.94–2.30 Å, 0 to 3 Na at 2.27–3.05 Å, 0 to 1 S at 1.45–1.50 Å, 0 to 1 Zr at 1.99–2.14 Å
Volume 497.0 Å³ per formula unit, formation energy -101.53 eV per formula unit

* * *

# Relaxed crystal structure

Na3MgZnPS2O12
Space group P1 (No. 1), 120 atoms in the conventional cell
Cell: a = 8.798 Å, b = 8.807 Å, c = 21.322 Å, α = 89.74 °, β = 89.88 °, γ = 60.04 °
Na: neighbours 6 to 10 O at 2.31–3.04 Å
Mg: neighbours 6 O at 1.97–2.20 Å
Zn: neighbours 5 to 6 O at 1.97–2.30 Å
P: neighbours 4 O at 1.52–1.56 Å
S: neighbours 4 O at 1.45–1.49 Å
O: neighbours 0 to 1 P at 1.52–1.56 Å, 0 to 1 Mg at 1.97–2.20 Å, 0 to 3 Na at 2.31–3.04 Å, 0 to 1 S at 1.45–1.49 Å, 0 to 1 Zn at 1.97–2.30 Å
Volume 238.6 Å³ per formula unit, formation energy -44.48 eV per formula unit

* * *

# Na2Zn3S4 polymorphs (±7 meV/atom)

a) C2/c, 182.8 Å³ per formula unit, energy above the lowest 0 meV/atom
   Na: 6 S at 2.80–3.13 Å
   Zn: 4 S at 2.29–2.49 Å
   S: 3 Zn at 2.29–2.49 Å, 3 Na at 2.80–3.13 Å
b) Pca2_1, 181.0 Å³ per formula unit, energy above the lowest 1 meV/atom
   Na: 5 to 6 S at 2.63–3.39 Å
   Zn: 3 to 4 S at 2.25–2.42 Å
   S: 2 to 3 Zn at 2.25–2.42 Å, 2 to 4 Na at 2.63–3.39 Å

* * *

# Na2ZnP2O7 polymorphs (±8 kJ/mol)

a) P4_2/mnm, 151.1 Å³ per formula unit, energy above the lowest 10.3 kJ/mol; a = 7.699 Å, c = 10.193 Å
   Na: 8 O at 2.36–2.72 Å
   Zn: 4 O at 1.93 Å
   P: 4 O at 1.50–1.61 Å
   O: 1 to 2 P at 1.50–1.61 Å, 0 to 1 Zn at 1.93 Å, 2 to 3 Na at 2.36–2.72 Å
b) P2_1/c, 149.1 Å³ per formula unit, energy above the lowest 0.0 kJ/mol; a = 7.660 Å, b = 7.673 Å, c = 12.661 Å, β = 126.7 °
   Na: 7 to 8 O at 2.31–3.03 Å
   Zn: 4 O at 1.94–1.97 Å
   P: 4 O at 1.49–1.62 Å
   O: 1 to 2 P at 1.49–1.62 Å, 1 to 3 Na at 2.31–3.03 Å, 0 to 1 Zn at 1.94–1.97 Å